Crystal structures (calculated, ±3 kJ/mol per atom)

Sr2FeNbO6
Space group P4/mmm (No. 123), 10 atoms in the conventional cell
Cell: a = 5.597 Å, c = 3.968 Å
Sr ×2 at 0.0000 0.5000 0.5000
Nb ×1 at 0.0000 0.0000 0.0000
Fe ×1 at 0.5000 0.5000 0.0000
O ×1 at 0.5000 0.5000 0.5000
O ×1 at 0.0000 0.0000 0.5000
O ×4 at 0.7545 0.2455 0.0000
Volume 124.3 Å³ per formula unit, formation energy -2791 kJ/mol
Same arrangement of atoms: Sr2CoFeO6, Sr2VMoO6, Sr2MnTiO6, Ba2CeZrO6

Rb2WO2F4
Space group C2/m (No. 12), 18 atoms in the conventional cell
Cell: a = 10.461 Å, b = 5.860 Å, c = 4.767 Å, β = 91.05 °
Rb ×4 at 0.1748 0.5000 0.3069
W ×2 at 0.5000 0.5000 0.0000
O ×4 at 0.3526 0.5000 0.7977
F ×8 at 0.0690 0.7635 0.7678
Volume 146.1 Å³ per formula unit, formation energy -2323 kJ/mol